# Crystal structures (computed, ±1.2 kcal/mol per atom)

KNa3In9
Space group Cmce (No. 64), 104 atoms in the conventional cell
Cell: a = 9.877 Å, b = 16.424 Å, c = 17.376 Å
K ×8 at 0.5000 0.0331 0.6626
Na ×16 at 0.3088 0.7316 0.9107
Na ×8 at 0.2500 0.8826 0.7500
In ×8 at 0.5000 0.8969 0.8617
In ×8 at 0.5000 0.8374 0.0227
In ×16 at 0.2403 0.9187 0.9627
In ×16 at 0.6516 0.0570 0.8697
In ×8 at 0.5000 0.6741 0.0865
In ×8 at 0.2500 0.1627 0.7500
In ×8 at 0.5000 0.7576 0.7462
Volume 352.3 Å³ per formula unit, formation energy -57 kcal/mol

KNa9In2O8
Space group Pnma (No. 62), 80 atoms in the conventional cell
Cell: a = 17.882 Å, b = 7.228 Å, c = 9.037 Å
K ×4 at 0.0325 0.2500 0.3599
Na ×4 at 0.6137 0.7500 0.6540
Na ×4 at 0.8018 0.2500 0.6797
Na ×4 at 0.6458 0.2500 0.6762
Na ×8 at 0.8805 0.4953 0.3990
Na ×8 at 0.4292 0.5365 0.5440
Na ×8 at 0.7250 0.9582 0.4513
In ×4 at 0.2156 0.2500 0.2844
In ×4 at 0.4666 0.2500 0.7577
O ×8 at 0.2830 0.0170 0.2838
O ×4 at 0.8427 0.7500 0.9114
O ×4 at 0.6673 0.2500 0.0097
O ×8 at 0.9679 0.5232 0.2017
O ×4 at 0.6224 0.7500 0.3963
O ×4 at 0.9139 0.2500 0.5411
Volume 292.0 Å³ per formula unit, formation energy -750 kcal/mol

K2NaInSb2
Space group Cmce (No. 64), 48 atoms in the conventional cell
Cell: a = 13.938 Å, b = 16.239 Å, c = 6.956 Å
K ×8 at 0.2500 0.1734 0.2500
K ×8 at 0.5000 0.8267 0.2200
Na ×8 at 0.3819 0.0000 0.0000
In ×8 at 0.1327 0.0000 0.0000
Sb ×8 at 0.7500 0.8944 0.2500
Sb ×8 at 0.5000 0.6055 0.2047
Volume 196.8 Å³ per formula unit, formation energy -78 kcal/mol

KInNb2O6
Space group Fm-3m (No. 225), 40 atoms in the conventional cell
Cell: a = 7.995 Å
K ×4 at 0.0000 0.0000 0.0000
Nb ×8 at 0.2500 0.2500 0.7500
In ×4 at 0.5000 0.0000 0.0000
O ×24 at 0.2500 0.2500 0.0000
Volume 127.7 Å³ per formula unit, formation energy -561 kcal/mol
Same arrangement of atoms: NaLaSn2O6, KNdZr2O6, KLaSn2O6, NaLaHf2O6

KPrInNbO6
Space group F-43m (No. 216), 40 atoms in the conventional cell
Cell: a = 8.085 Å
K ×4 at 0.2500 0.7500 0.2500
Pr ×4 at 0.2500 0.7500 0.7500
Nb ×4 at 0.5000 0.5000 0.5000
In ×4 at 0.5000 0.0000 0.5000
O ×24 at 0.7584 0.0000 0.5000
Volume 132.1 Å³ per formula unit, formation energy -614 kcal/mol
Same arrangement of atoms: SrMnSnWO6, BaLaEuWO6, KLaTiSnO6, CaEuZrTiO6

K5InO4
Space group P-1 (No. 2), 160 atoms in the conventional cell
Cell: a = 13.172 Å, b = 16.591 Å, c = 16.746 Å, α = 114.16 °, β = 112.84 °, γ = 90.31 °
K: neighbours 4 to 6 O at 2.49–3.53 Å
In: neighbours 4 O at 2.06–2.10 Å
O: neighbours 1 In at 2.06–2.10 Å, 5 to 8 K at 2.49–3.53 Å
Volume 188.6 Å³ per formula unit, formation energy -353 kcal/mol

K3In3P4O16
Space group P2_1/c (No. 14), 104 atoms in the conventional cell
Cell: a = 9.687 Å, b = 9.788 Å, c = 18.411 Å, β = 121.70 °
K ×4 at 0.6694 0.7277 0.7036
K ×4 at 0.1917 0.8834 0.8666
K ×4 at 0.7357 0.4769 0.3955
In ×4 at 0.2448 0.5745 0.9892
In ×4 at 0.0435 0.2674 0.8662
In ×4 at 0.4718 0.1337 0.6631
P ×4 at 0.4504 0.2684 0.0076
P ×4 at 0.6629 0.1064 0.2955
P ×4 at 0.8434 0.0233 0.7141
P ×4 at 0.9191 0.7788 0.4714
O ×4 at 0.0556 0.7909 0.4539
O ×4 at 0.9128 0.8990 0.5262
O ×4 at 0.9809 0.0895 0.7959
O ×4 at 0.1848 0.6023 0.8635
O ×4 at 0.4860 0.8050 0.9071
O ×4 at 0.8989 0.8764 0.7134
O ×4 at 0.4273 0.7570 0.7277
O ×4 at 0.1780 0.8755 0.7017
O ×4 at 0.0433 0.1546 0.9693
O ×4 at 0.3156 0.9391 0.6179
O ×4 at 0.5808 0.9155 0.4705
O ×4 at 0.6881 0.4834 0.2173
O ×4 at 0.2950 0.2938 0.4336
O ×4 at 0.4236 0.7295 0.0194
O ×4 at 0.4365 0.0118 0.7620
O ×4 at 0.7578 0.7351 0.8863
Volume 371.3 Å³ per formula unit, formation energy -1471 kcal/mol

KInTe2O6
Space group Pnma (No. 62), 40 atoms in the conventional cell
Cell: a = 13.246 Å, b = 5.824 Å, c = 8.144 Å
K ×4 at 0.1319 0.2500 0.5065
In ×4 at 0.4092 0.2500 0.2862
Te ×4 at 0.3027 0.7500 0.5118
Te ×4 at 0.0759 0.7500 0.2145
O ×8 at 0.2997 0.9952 0.3649
O ×4 at 0.1627 0.7500 0.5478
O ×8 at 0.0079 0.9929 0.3105
O ×4 at 0.0090 0.7500 0.0124
Volume 157.1 Å³ per formula unit, formation energy -360 kcal/mol

# Crystal structure (±0.7 kcal/mol per atom)

KInZrWO6
Space group F-43m (No. 216), 40 atoms in the conventional cell
Cell: a = 8.063 Å
K ×4 at 0.0000 0.0000 0.0000; neighbours 12 O at 2.85 Å
Zr ×4 at 0.2500 0.7500 0.2500; neighbours 6 O at 2.11 Å
In ×4 at 0.0000 0.0000 0.5000; neighbours 12 O at 2.85 Å
W ×4 at 0.2500 0.7500 0.7500; neighbours 6 O at 1.93 Å
O ×24 at 0.5112 0.2500 0.7500; neighbours 1 W at 1.93 Å, 1 Zr at 2.11 Å, 2 In at 2.85 Å, 2 K at 2.85 Å
Volume 131.0 Å³ per formula unit, formation energy -567 kcal/mol
Same arrangement of atoms: KLaPrSbO6, BaCaNdSbO6, KEuHfSnO6, KSrTbWO6